Crystal structure (computed, machine-learned potential, ±0.05 eV per atom)

Ta2V4Al3C3
Space group P3m1 (No. 156), 24 atoms in the conventional cell
Cell: a = 2.980 Å, c = 39.861 Å
Ta ×1 at 0.6667 0.3333 0.1996; neighbours 3 C at 2.15 Å, 3 Al at 2.84 Å, 9 Ta at 2.98–3.10 Å
Ta ×1 at 0.6667 0.3333 0.5302; neighbours 3 C at 2.16 Å, 3 Al at 2.84 Å, 3 V at 2.94 Å, 6 Ta at 2.98 Å
Ta ×1 at 0.6667 0.3333 0.8607; neighbours 3 C at 2.16 Å, 3 Al at 2.84 Å, 3 V at 2.94 Å, 6 Ta at 2.98 Å
Ta ×1 at 0.3333 0.6667 0.1350; neighbours 3 C at 2.15 Å, 3 Al at 2.84 Å, 9 Ta at 2.98–3.10 Å
Al ×1 at 0.6667 0.3333 0.0783; neighbours 3 V at 2.73 Å, 3 Ta at 2.84 Å, 6 Al at 2.98 Å
Al ×1 at 0.6667 0.3333 0.4174; neighbours 6 V at 2.73 Å, 6 Al at 2.98 Å
Al ×1 at 0.6667 0.3333 0.7479; neighbours 6 V at 2.73 Å, 6 Al at 2.98 Å
Al ×1 at 0.3333 0.6667 0.2563; neighbours 3 V at 2.72 Å, 3 Ta at 2.84 Å, 6 Al at 2.98 Å
Al ×1 at 0.3333 0.6667 0.5869; neighbours 3 V at 2.72 Å, 3 Ta at 2.84 Å, 6 Al at 2.98 Å
Al ×1 at 0.3333 0.6667 0.9175; neighbours 3 V at 2.72 Å, 3 Ta at 2.84 Å, 6 Al at 2.98 Å
V ×1 at 0.3333 0.6667 0.4706; neighbours 3 C at 2.03 Å, 3 Al at 2.73 Å, 3 Ta at 2.94 Å, 6 V at 2.98 Å
V ×1 at 0.3333 0.6667 0.8011; neighbours 3 C at 2.03 Å, 3 Al at 2.73 Å, 3 Ta at 2.94 Å, 6 V at 2.98 Å
V ×1 at 0.3333 0.6667 0.0253; neighbours 3 C at 2.04 Å, 3 Al at 2.73 Å, 9 V at 2.78–2.98 Å
V ×1 at 0.3333 0.6667 0.3642; neighbours 3 C at 2.04 Å, 3 Al at 2.73 Å, 9 V at 2.78–2.98 Å
V ×1 at 0.3333 0.6667 0.6947; neighbours 3 C at 2.04 Å, 3 Al at 2.73 Å, 9 V at 2.78–2.98 Å
V ×1 at 0.6667 0.3333 0.3093; neighbours 3 C at 2.04 Å, 3 Al at 2.72 Å, 9 V at 2.78–2.98 Å
V ×1 at 0.6667 0.3333 0.6398; neighbours 3 C at 2.04 Å, 3 Al at 2.72 Å, 9 V at 2.78–2.98 Å
V ×1 at 0.6667 0.3333 0.9704; neighbours 3 C at 2.04 Å, 3 Al at 2.72 Å, 9 V at 2.78–2.98 Å
C ×1 at 0.0000 0.0000 0.1673; neighbours 6 Ta at 2.15 Å
C ×1 at 0.0000 0.0000 0.4975; neighbours 3 V at 2.03 Å, 3 Ta at 2.16 Å
C ×1 at 0.0000 0.0000 0.8280; neighbours 3 V at 2.03 Å, 3 Ta at 2.16 Å
C ×1 at 0.0000 0.0000 0.9978; neighbours 6 V at 2.04 Å
C ×1 at 0.0000 0.0000 0.3368; neighbours 6 V at 2.04 Å
C ×1 at 0.0000 0.0000 0.6673; neighbours 6 V at 2.04 Å
Volume 153.2 Å³ per formula unit, formation energy -6.48 eV per formula unit

---

Crystal structures (±1.2 kcal/mol per atom)

### V12Al3C8
Space group P6_3/mcm (No. 193), 46 atoms in the conventional cell
Cell: a = 5.054 Å, c = 22.565 Å
Al ×6 at 0.0000 0.6702 0.2500; neighbours 6 V at 2.71–2.75 Å, 6 Al at 2.89–2.93 Å
V ×12 at 0.0000 0.6449 0.0547; neighbours 5 C at 1.97–2.10 Å, 12 V at 2.81–3.11 Å
V ×4 at 0.0000 0.0000 0.1532; neighbours 3 C at 1.98 Å, 3 Al at 2.75 Å, 9 V at 2.86–2.92 Å
V ×8 at 0.6667 0.3333 0.1562; neighbours 3 C at 2.03 Å, 3 Al at 2.71 Å, 9 V at 2.81–2.92 Å
C ×12 at 0.0000 0.3319 0.1065; neighbours 6 V at 1.97–2.10 Å
C ×4 at 0.6667 0.3333 0.0000; neighbours 6 V at 2.05 Å
Volume 249.6 Å³ per formula unit, formation energy −300 kcal/mol

---

### YAl3C3
Space group P6_3mc (No. 186), 14 atoms in the conventional cell
Cell: a = 3.414 Å, c = 17.216 Å
Y ×2 at 0.0000 0.0000 0.4991; neighbours 6 C at 2.52–2.55 Å, 6 Al at 3.03 Å, 6 Y at 3.41 Å
Al ×2 at 0.6667 0.3333 0.8655; neighbours 4 C at 2.00–2.10 Å, 3 Al at 2.84 Å, 3 Y at 3.03 Å
Al ×2 at 0.6667 0.3333 0.6330; neighbours 4 C at 2.01–2.09 Å, 3 Al at 2.78 Å, 3 Y at 3.03 Å
Al ×2 at 0.6667 0.3333 0.2470; neighbours 3 C at 1.97 Å, 6 Al at 2.78–2.84 Å
C ×2 at 0.6667 0.3333 0.0934; neighbours 3 Al at 2.09 Å, 3 Y at 2.55 Å
C ×2 at 0.6667 0.3333 0.4078; neighbours 3 Al at 2.10 Å, 3 Y at 2.52 Å
C ×2 at 0.6667 0.3333 0.7494; neighbours 5 Al at 1.97–2.01 Å
Volume 86.9 Å³ per formula unit, formation energy −79 kcal/mol

---

### Y3AlC3
Space group Pmma (No. 51), 14 atoms in the conventional cell
Cell: a = 7.007 Å, b = 3.559 Å, c = 9.929 Å
Y ×4 at 0.5088 0.0000 0.1981; neighbours 3 C at 2.35–2.46 Å, 4 Al at 3.11–3.25 Å, 9 Y at 3.38–4.27 Å
Y ×2 at 0.7500 0.5000 0.4569; neighbours 9 C at 2.47–2.68 Å, 12 Y at 3.55–4.27 Å
Al ×2 at 0.7500 0.5000 0.0056; neighbours 1 C at 2.01 Å, 8 Y at 3.11–3.25 Å
C ×4 at 0.5094 0.0000 0.5659; neighbours 1 C at 1.32 Å, 5 Y at 2.35–2.68 Å
C ×2 at 0.7500 0.5000 0.2084; neighbours 1 Al at 2.01 Å, 5 Y at 2.46 Å
Volume 123.8 Å³ per formula unit, formation energy −83 kcal/mol

---

### Y5Al3C4
Space group P4/mbm (No. 127), 24 atoms in the conventional cell
Cell: a = 10.859 Å, c = 3.500 Å
Y ×8 at 0.0511 0.2289 0.5000; neighbours 3 C at 2.43–2.50 Å, 6 Al at 3.09–3.35 Å, 7 Y at 3.38–3.60 Å
Y ×2 at 0.0000 0.5000 0.0000; neighbours 6 C at 2.50–2.67 Å, 2 Al at 3.13 Å, 10 Y at 3.47–3.50 Å
Al ×4 at 0.2037 0.7037 0.0000; neighbours 3 C at 2.05–2.07 Å, 9 Y at 3.13–3.35 Å
Al ×2 at 0.0000 0.0000 0.0000; neighbours 8 Y at 3.09 Å
C ×4 at 0.1316 0.6316 0.5000; neighbours 2 Al at 2.07 Å, 4 Y at 2.50–2.67 Å
C ×4 at 0.6630 0.1630 0.0000; neighbours 1 Al at 2.05 Å, 5 Y at 2.43–2.50 Å
Volume 206.4 Å³ per formula unit, formation energy −152 kcal/mol

---

### YbAl3C3
Space group P6_3/mmc (No. 194), 14 atoms in the conventional cell
Cell: a = 3.389 Å, c = 17.074 Å
Yb ×2 at 0.0000 0.0000 0.5000; neighbours 6 C at 2.50 Å, 6 Al at 2.99 Å, 6 Yb at 3.39 Å
Al ×2 at 0.6667 0.3333 0.2500; neighbours 3 C at 1.96 Å, 6 Al at 2.80 Å
Al ×4 at 0.6667 0.3333 0.6324; neighbours 4 C at 2.01–2.08 Å, 3 Al at 2.80 Å, 3 Yb at 2.99 Å
C ×4 at 0.6667 0.3333 0.0908; neighbours 3 Al at 2.08 Å, 3 Yb at 2.50 Å
C ×2 at 0.6667 0.3333 0.7500; neighbours 5 Al at 1.96–2.01 Å
Volume 84.9 Å³ per formula unit, formation energy −68 kcal/mol
Same arrangement of atoms: ScAl3C3, ErAl3C3, LuAl3C3, TmAl3C3

---

### Yb3AlC
Space group Pm-3m (No. 221), 5 atoms in the conventional cell
Cell: a = 4.776 Å
Yb ×3 at 0.0000 0.5000 0.5000; neighbours 2 C at 2.39 Å, 8 Yb at 3.38 Å, 4 Al at 3.38 Å
Al ×1 at 0.0000 0.0000 0.0000; neighbours 12 Yb at 3.38 Å
C ×1 at 0.5000 0.5000 0.5000; neighbours 6 Yb at 2.39 Å
Volume 108.9 Å³ per formula unit, formation energy −20 kcal/mol
Same arrangement of atoms: HgMn3N, Ni3ZnC, Fe3AlB, Y3GaC